## Crystal structures of NdNi2Sn2 (calculated, from a machine-learned potential, ±3 kJ/mol)

1) I4/mmm, 98.9 Å³ per formula unit, energy above the lowest 22.7 kJ/mol; a = 4.353 Å, c = 10.443 Å
   Nd (0.500, 0.500, 0.500): 10 Sn at 3.38–3.82 Å, 8 Ni at 3.40 Å, 4 Nd at 4.35 Å
   Ni (0.000, 0.500, 0.750): 4 Sn at 2.49 Å, 4 Ni at 3.08 Å, 4 Nd at 3.40 Å
   Sn (0.000, 0.000, 0.634): 4 Ni at 2.49 Å, 1 Sn at 2.81 Å, 5 Nd at 3.38–3.82 Å
2) P4/nmm, 96.7 Å³ per formula unit, energy above the lowest 0.0 kJ/mol; a = 4.372 Å, c = 10.116 Å; origin choice 2
   Nd (0.250, 0.250, 0.758): 9 Ni at 3.28–3.91 Å, 9 Sn at 3.31–3.73 Å, 4 Nd at 4.37 Å
   Ni (0.250, 0.250, 0.371): 5 Sn at 2.48–2.54 Å, 5 Nd at 3.36–3.91 Å
   Ni (0.250, 0.750, 0.000): 4 Sn at 2.53 Å, 4 Ni at 3.09 Å, 4 Nd at 3.28 Å
   Sn (0.750, 0.750, 0.874): 5 Ni at 2.48–2.53 Å, 5 Nd at 3.31–3.73 Å
   Sn (0.250, 0.750, 0.500): 4 Ni at 2.54 Å, 4 Sn at 3.09 Å, 4 Nd at 3.40 Å